## Crystal structures (computed, ±0.05 eV/atom)

Dy3Sc2S7
Space group C2/m (No. 12), 24 atoms in the conventional cell
Cell: a = 12.322 Å, b = 3.724 Å, c = 11.313 Å, β = 105.51 °
Dy ×2 at 0.0000 0.0000 0.0000; neighbours 6 S at 2.67–2.68 Å
Dy ×4 at 0.6954 0.0000 0.7968; neighbours 8 S at 2.70–3.57 Å
Sc ×4 at 0.8882 0.0000 0.5712; neighbours 6 S at 2.52–2.64 Å
S ×2 at 0.5000 0.0000 0.5000; neighbours 4 Sc at 2.57 Å, 2 Dy at 3.57 Å
S ×4 at 0.8376 0.5000 0.9459; neighbours 5 Dy at 2.68–3.05 Å
S ×4 at 0.5322 0.5000 0.7763; neighbours 1 Sc at 2.52 Å, 3 Dy at 2.67–2.70 Å
S ×4 at 0.7356 0.0000 0.3622; neighbours 3 Sc at 2.60–2.64 Å, 2 Dy at 2.87 Å
Volume 250.1 Å³ per formula unit, formation energy -2.331 eV/atom

Ru3I
Space group Pm-3m (No. 221), 4 atoms in the conventional cell
Cell: a = 3.940 Å
Ru ×3 at 0.0000 0.5000 0.5000; neighbours 4 I at 2.79 Å
I ×1 at 0.0000 0.0000 0.0000; neighbours 12 Ru at 2.79 Å
Volume 61.2 Å³ per formula unit, formation energy 0.970 eV/atom
Same arrangement of atoms: Pb3S, SnGe3, Gd3I

YMn2
Space group F-43m (No. 216), 12 atoms in the conventional cell
Cell: a = 6.516 Å
Y ×4 at 0.2500 0.2500 0.2500; neighbours 10 Mn at 2.82–3.26 Å, 12 Y at 4.61 Å
Mn ×4 at 0.7500 0.2500 0.2500; neighbours 4 Mn at 2.82 Å, 6 Y at 3.26 Å
Mn ×4 at 0.0000 0.0000 0.0000; neighbours 4 Mn at 2.82 Å, 4 Y at 2.82 Å
Volume 69.2 Å³ per formula unit, formation energy 0.524 eV/atom

LuHO2
Space group P2_1/m (No. 11), 8 atoms in the conventional cell
Cell: a = 4.235 Å, b = 3.532 Å, c = 5.816 Å, β = 109.21 °
Lu ×2 at 0.3321 0.7500 0.1884; neighbours 7 O at 2.22–2.38 Å
H ×2 at 0.9817 0.7500 0.5805; neighbours 1 O at 0.96 Å
O ×2 at 0.7682 0.7500 0.0551; neighbours 4 Lu at 2.22–2.26 Å
O ×2 at 0.7481 0.7500 0.5624; neighbours 1 H at 0.96 Å, 3 Lu at 2.31–2.38 Å
Volume 41.1 Å³ per formula unit, formation energy -2.940 eV/atom

La2HfO5
Space group Pnma (No. 62), 32 atoms in the conventional cell
Cell: a = 7.710 Å, b = 3.891 Å, c = 16.418 Å
La ×4 at 0.1132 0.2500 0.5837; neighbours 8 O at 2.42–2.99 Å
La ×4 at 0.1335 0.2500 0.2429; neighbours 6 O at 2.30–2.52 Å
Hf ×4 at 0.1213 0.2500 0.9297; neighbours 6 O at 2.04–2.36 Å
O ×4 at 0.1056 0.7500 0.6732; neighbours 4 La at 2.30–2.44 Å
O ×4 at 0.0901 0.7500 0.9665; neighbours 3 Hf at 2.05–2.36 Å, 1 La at 2.99 Å
O ×4 at 0.0884 0.7500 0.1513; neighbours 1 Hf at 2.09 Å, 3 La at 2.48–2.55 Å
O ×4 at 0.1511 0.7500 0.4984; neighbours 1 Hf at 2.09 Å, 3 La at 2.42–2.44 Å
O ×4 at 0.2861 0.2500 0.8325; neighbours 1 Hf at 2.04 Å, 3 La at 2.52–2.87 Å
Volume 123.1 Å³ per formula unit, formation energy -3.813 eV/atom

Rh2CuSb
Space group Fm-3m (No. 225), 16 atoms in the conventional cell
Cell: a = 6.130 Å
Cu ×4 at 0.0000 0.0000 0.0000; neighbours 8 Rh at 2.65 Å, 6 Sb at 3.06 Å
Sb ×4 at 0.5000 0.0000 0.0000; neighbours 8 Rh at 2.65 Å, 6 Cu at 3.06 Å
Rh ×8 at 0.2500 0.2500 0.7500; neighbours 4 Sb at 2.65 Å, 4 Cu at 2.65 Å, 6 Rh at 3.06 Å
Volume 57.6 Å³ per formula unit, formation energy -0.364 eV/atom
Same arrangement of atoms: TiFe2Si, HfMnRh2, LiNbRu2, Pd2AuTl

CaCo2O4
Space group C2/m (No. 12), 28 atoms in the conventional cell
Cell: a = 13.839 Å, b = 2.874 Å, c = 8.709 Å, β = 119.11 °
Ca ×4 at 0.6120 0.0000 0.6591; neighbours 8 O at 2.24–3.01 Å
Co ×4 at 0.9201 0.5000 0.7287; neighbours 5 O at 1.87–2.00 Å
Co ×4 at 0.8325 0.0000 0.9761; neighbours 6 O at 1.85–1.94 Å
O ×4 at 0.1429 0.0000 0.2147; neighbours 3 Co at 1.85–1.87 Å, 1 Ca at 3.01 Å
O ×4 at 0.0739 0.5000 0.9018; neighbours 3 Co at 1.88–1.92 Å, 1 Ca at 2.41 Å
O ×4 at 0.9412 0.0000 0.5875; neighbours 2 Co at 2.00 Å, 4 Ca at 2.38–2.57 Å
O ×4 at 0.7271 0.5000 0.8645; neighbours 3 Co at 1.93 Å, 2 Ca at 2.24 Å
Volume 75.7 Å³ per formula unit, formation energy -1.727 eV/atom

Rb2O
Space group Pnma (No. 62), 12 atoms in the conventional cell
Cell: a = 7.117 Å, b = 4.548 Å, c = 8.561 Å
Rb ×4 at 0.5111 0.2500 0.1609; neighbours 5 O at 2.76–3.54 Å
Rb ×4 at 0.6403 0.2500 0.5845; neighbours 4 O at 2.83–2.87 Å
O ×4 at 0.7568 0.7500 0.4033; neighbours 9 Rb at 2.76–3.54 Å
Volume 69.3 Å³ per formula unit, formation energy -1.105 eV/atom


## Crystal structures (±1.2 kcal/mol per atom)

Lu5Ir4Si10
Space group P4/mbm (No. 127), 38 atoms in the conventional cell
Cell: a = 12.425 Å, c = 4.172 Å
Lu ×2 at 0.5000 0.5000 0.0000
Lu ×4 at 0.6738 0.8262 0.5000
Lu ×4 at 0.3847 0.8847 0.5000
Si ×4 at 0.5661 0.9339 0.0000
Si ×8 at 0.7003 0.6652 0.0000
Si ×8 at 0.5038 0.6545 0.5000
Ir ×8 at 0.5189 0.7453 0.0000
Volume 322.1 Å³ per formula unit, formation energy -389 kcal/mol

---

LiFe2OF5
Space group P1 (No. 1), 27 atoms in the conventional cell
Cell: a = 4.465 Å, b = 8.454 Å, c = 8.488 Å, α = 60.19 °, β = 89.17 °, γ = 88.44 °
Li ×1 at 0.4950 0.3340 0.3304
Li ×1 at 0.0078 0.0028 0.9968
Li ×1 at 0.4897 0.6655 0.6638
Fe ×1 at 0.9856 0.3561 0.0076
Fe ×1 at 0.5206 0.6687 0.0069
Fe ×1 at 0.9819 0.6586 0.3571
Fe ×1 at 0.5163 0.9861 0.3238
Fe ×1 at 0.5169 0.3020 0.6906
Fe ×1 at 0.9828 0.0074 0.6582
O ×1 at 0.7427 0.4594 0.1021
O ×1 at 0.7364 0.7780 0.4353
O ×1 at 0.7658 0.1082 0.7689
F ×1 at 0.7662 0.1214 0.1067
F ×1 at 0.2643 0.2194 0.2151
F ×1 at 0.7414 0.1076 0.4355
F ×1 at 0.7664 0.7770 0.1157
F ×1 at 0.2608 0.5683 0.2240
F ×1 at 0.2632 0.2174 0.5578
F ×1 at 0.2350 0.8835 0.2242
F ×1 at 0.7418 0.4388 0.4537
F ×1 at 0.2569 0.5383 0.5631
F ×1 at 0.2538 0.9009 0.5433
F ×1 at 0.2367 0.2311 0.8924
F ×1 at 0.7367 0.4379 0.7834
F ×1 at 0.7378 0.7837 0.7723
F ×1 at 0.2564 0.5634 0.8907
F ×1 at 0.2413 0.8845 0.8805
Volume 92.6 Å³ per formula unit, formation energy -526 kcal/mol

---

MnNiSi2
Space group P2_1 (No. 4), 8 atoms in the conventional cell
Cell: a = 4.495 Å, b = 4.484 Å, c = 4.513 Å, β = 90.49 °
Mn ×2 at 0.1356 0.3580 0.8906
Si ×2 at 0.8465 0.6598 0.5936
Si ×2 at 0.6479 0.3432 0.0875
Ni ×2 at 0.3603 0.6391 0.3953
Volume 45.5 Å³ per formula unit, formation energy -38 kcal/mol